## Crystal structures (computed, ±0.05 eV/atom)

### Ba2ZnTe3
Space group Pnma (No. 62), 24 atoms in the conventional cell
Cell: a = 9.666 Å, b = 4.640 Å, c = 18.758 Å
Ba ×4 at 0.2465 0.2500 0.5424
Ba ×4 at 0.4200 0.2500 0.2882
Zn ×4 at 0.3608 0.2500 0.8638
Te ×4 at 0.0033 0.2500 0.3988
Te ×4 at 0.1190 0.2500 0.9298
Te ×4 at 0.3139 0.2500 0.7242
Volume 210.3 Å³ per formula unit, formation energy -1.592 eV/atom

---

### CuAs12P4S12Cl
Space group P31c (No. 159), 120 atoms in the conventional cell
Cell: a = 13.223 Å, c = 21.225 Å
Cu ×2 at 0.3333 0.6667 0.0625
Cu ×2 at 0.0000 0.0000 0.3058
As ×6 at 0.5824 0.5154 0.1961
As ×6 at 0.4354 0.3343 0.1418
As ×6 at 0.6142 0.4782 0.0849
As ×6 at 0.2965 0.5444 0.8154
As ×6 at 0.2674 0.4053 0.4419
As ×6 at 0.1125 0.4327 0.3923
As ×6 at 0.2901 0.4764 0.3314
As ×6 at 0.1113 0.0057 0.0566
P ×6 at 0.4175 0.5674 0.0961
P ×2 at 0.3333 0.6667 0.9578
P ×6 at 0.1028 0.1871 0.3398
P ×2 at 0.0000 0.0000 0.1997
S ×6 at 0.5007 0.6271 0.1823
S ×6 at 0.3091 0.3886 0.1079
S ×6 at 0.5477 0.5831 0.0352
S ×6 at 0.2851 0.5048 0.9188
S ×6 at 0.1951 0.2135 0.4233
S ×6 at 0.9904 0.2508 0.3580
S ×6 at 0.2260 0.3083 0.2780
S ×6 at 0.1477 0.0086 0.1598
Cl ×2 at 0.6667 0.3333 0.1829
Cl ×2 at 0.3333 0.6667 0.4365
Volume 803.5 Å³ per formula unit, formation energy -0.205 eV/atom
Same arrangement of atoms: CuAs12P4S12Br

---

### AgC
Space group Imm2 (No. 44), 8 atoms in the conventional cell
Cell: a = 5.002 Å, b = 6.303 Å, c = 3.574 Å
Ag ×4 at 0.5000 0.2173 0.9975
C ×4 at 0.3732 0.5000 0.5033
Volume 28.2 Å³ per formula unit, formation energy 0.942 eV/atom

---

### LaPdZn
Space group Pnma (No. 62), 12 atoms in the conventional cell
Cell: a = 7.155 Å, b = 4.408 Å, c = 8.095 Å
La ×4 at 0.5336 0.7500 0.3060
Zn ×4 at 0.1498 0.7500 0.5692
Pd ×4 at 0.7687 0.7500 0.6070
Volume 63.8 Å³ per formula unit, formation energy -0.703 eV/atom

---

### MgPb5
Space group Cm (No. 8), 12 atoms in the conventional cell
Cell: a = 11.462 Å, b = 3.477 Å, c = 9.235 Å, β = 113.10 °
Mg ×2 at 0.1382 0.5000 0.7768
Pb ×2 at 0.9834 0.0000 0.9356
Pb ×2 at 0.8082 0.5000 0.0985
Pb ×2 at 0.1391 0.5000 0.2785
Pb ×2 at 0.9691 0.0000 0.4559
Pb ×2 at 0.2954 0.0000 0.6214
Volume 169.3 Å³ per formula unit, formation energy -0.006 eV/atom

---

### BaBeGa
Space group P-6m2 (No. 187), 3 atoms in the conventional cell
Cell: a = 4.194 Å, c = 5.024 Å
Ba ×1 at 0.3333 0.6667 0.0000
Be ×1 at 0.0000 0.0000 0.5000
Ga ×1 at 0.6667 0.3333 0.5000
Volume 76.6 Å³ per formula unit, formation energy -0.057 eV/atom
Same arrangement of atoms: SrNiSi, BaGaGe, BaCuGe